Solid-state reactions, energies at 0 K (calculated)

3 BeSe + Lu2O3 -> 3 BeO + Lu2Se3
Formation energies (kJ/mol): BeSe -203.2; Lu2O3 -1917.4; BeO -610.8; Lu2Se3 -1022.5.
ΔE = 3×(-610.8) + 1×(-1022.5) − 3×(-203.2) − 1×(-1917.4) ≈ -328 ± 30 kJ/mol

2 KBr + BaI2 -> 2 KI + BaBr2
Formation energies (kJ/mol): KBr -387; BaI2 -610; KI -329; BaBr2 -747.
ΔE = 2×(-329) + 1×(-747) − 2×(-387) − 1×(-610) = -21 ± 5 kJ/mol

Cd3N2 + 2 ScI3 -> 3 CdI2 + 2 ScN
Formation energies (kJ/mol): Cd3N2 228.5; ScI3 -501.3; CdI2 -205.5; ScN -412.1.
ΔE = 3×(-205.5) + 2×(-412.1) − 1×(228.5) − 2×(-501.3) ≈ -667 ± 40 kJ/mol

* * *

NaBeSi3O8 polymorphs (±7 meV/atom)

1) C2/c, 151.6 Å³ per formula unit, relative energy 147 meV/atom
   Na: 6 O at 2.18–3.03 Å
   Be: 4 O at 1.56–1.72 Å
   Si: 4 O at 1.56–1.66 Å
   O: 1 to 2 Si at 1.56–1.66 Å, 0 to 1 Be at 1.56–1.72 Å, 0 to 2 Na at 2.18–3.03 Å
2) C2/c, 155.5 Å³ per formula unit, relative energy 2 meV/atom
   Na: 6 O at 2.31–2.65 Å
   Be: 4 O at 1.57–1.67 Å
   Si: 4 O at 1.58–1.64 Å
   O: 0 to 2 Si at 1.58–1.64 Å, 0 to 2 Na at 2.31–2.65 Å, 0 to 2 Be at 1.57–1.67 Å
3) Pna2_1, 224.1 Å³ per formula unit, relative energy 170 meV/atom
   Na: 4 to 5 O at 2.22–2.92 Å
   Be: 3 to 4 O at 1.49–1.67 Å
   Si: 4 to 5 O at 1.56–1.81 Å, 0 to 1 Si at 2.37–2.44 Å
   O: 0 to 2 Si at 1.56–1.81 Å, 0 to 2 Na at 2.22–2.92 Å, 0 to 2 Be at 1.49–1.67 Å, 0 to 1 O at 1.50 Å
4) Pnma, 155.7 Å³ per formula unit, relative energy 0 meV/atom
   Na: 7 O at 2.33–2.95 Å
   Be: 4 O at 1.57–1.65 Å
   Si: 4 O at 1.58–1.64 Å
   O: 0 to 2 Si at 1.58–1.64 Å, 0 to 2 Na at 2.33–2.95 Å, 0 to 2 Be at 1.57–1.65 Å
5) Cc, 193.8 Å³ per formula unit, relative energy 156 meV/atom
   Na: 7 O at 2.30–3.00 Å
   Be: 3 O at 1.50–1.60 Å
   Si: 4 to 5 O at 1.57–1.76 Å
   O: 1 to 2 Si at 1.57–1.76 Å, 0 to 2 Be at 1.50–1.60 Å, 0 to 2 Na at 2.30–3.00 Å, 0 to 1 O at 1.47 Å

* * *

Crystal structure (±0.03 eV per atom)

Na4Be2SnSi6O20
Space group C2/c (No. 15), 132 atoms in the conventional cell
Cell: a = 20.871 Å, b = 7.407 Å, c = 11.830 Å, β = 117.35 °
Na ×8 at 0.7105 0.2449 0.0734; neighbours 7 O at 2.28–3.02 Å
Na ×4 at 0.0000 0.5000 0.0000; neighbours 6 O at 2.33–2.97 Å
Na ×4 at 0.0000 0.0000 0.0000; neighbours 8 O at 2.48–2.61 Å
Be ×8 at 0.7487 0.0933 0.5108; neighbours 4 O at 1.56–1.68 Å
Si ×8 at 0.6445 0.0193 0.2616; neighbours 4 O at 1.60–1.65 Å
Si ×8 at 0.6438 0.4241 0.2432; neighbours 4 O at 1.58–1.65 Å
Si ×8 at 0.8649 0.2264 0.4440; neighbours 4 O at 1.60–1.64 Å
Sn ×4 at 0.0000 0.7315 0.2500; neighbours 6 O at 2.03–2.06 Å
O ×8 at 0.9349 0.9253 0.2634; neighbours 1 Si at 1.61 Å, 1 Sn at 2.03 Å, 1 Na at 2.55 Å
O ×8 at 0.9389 0.5314 0.2692; neighbours 1 Si at 1.61 Å, 1 Sn at 2.03 Å, 1 Na at 2.44 Å
O ×8 at 0.7016 0.9579 0.4011; neighbours 1 Be at 1.58 Å, 1 Si at 1.60 Å, 2 Na at 2.33–2.47 Å
O ×8 at 0.7072 0.5159 0.3639; neighbours 1 Be at 1.56 Å, 1 Si at 1.58 Å, 2 Na at 2.28–3.02 Å
O ×8 at 0.8654 0.0241 0.3884; neighbours 2 Si at 1.64 Å, 2 Na at 2.50–2.77 Å
O ×8 at 0.6506 0.8787 0.1621; neighbours 2 Si at 1.61 Å, 1 Na at 2.97 Å
O ×8 at 0.8346 0.7170 0.2779; neighbours 2 Si at 1.65 Å, 1 Na at 2.36 Å
O ×8 at 0.8025 0.2341 0.4863; neighbours 1 Si at 1.60 Å, 2 Be at 1.65–1.68 Å
O ×8 at 0.9460 0.7365 0.0545; neighbours 1 Si at 1.62 Å, 1 Sn at 2.06 Å, 2 Na at 2.33–2.48 Å
O ×8 at 0.9262 0.1973 0.0815; neighbours 2 Na at 2.61 Å
Volume 406.1 Å³ per formula unit, formation energy -84.48 eV per formula unit

* * *

Sr2BeQO5 (Pnma), Q = La, Sm, Eu and Gd

| compound | a (Å) | b (Å) | c (Å) | Q–O distance (Å) | formation energy (eV per formula unit) |
| --- | --- | --- | --- | --- | --- |
| Sr2BeLaO5 | 9.672 | 7.545 | 6.546 | 2.37 | -27.64 |
| Sr2BeSmO5 | 9.492 | 7.407 | 6.441 | 2.30 | -27.83 |
| Sr2BeEuO5 | 9.501 | 7.402 | 6.430 | 2.29 | -26.84 |
| Sr2BeGdO5 | 9.476 | 7.378 | 6.416 | 2.29 | -27.89 |

* * *

Lowest-energy products of mixtures of solids, 0 K

BeTe + 2 Li -> Be + Li2Te   -2.49 ± 0.15 eV
12 Sm2Se3 + 3 Cr -> Cr3Se4 + 8 Sm3Se4   -0.60 ± 1.5 eV
ThCl4 + KCl: no products of lower energy found

* * *

Solid-state reactions, energies at 0 K

BeTe + SrS = BeS + SrTe   -60 ± 12 kJ/mol
3 BaTe + 2 ScBr3 = 3 BaBr2 + Sc2Te3   -294 ± 40 kJ/mol
2 SrBr2 + ZrO2 = 2 SrO + ZrBr4   637 ± 14 kJ/mol
NaF + RbI = NaI + RbF   62 ± 3 kJ/mol
4 K3N + 3 HfS2 = 6 K2S + Hf3N4   -2567 ± 80 kJ/mol
2 KI + BeSe = K2Se + BeI2   280 ± 17 kJ/mol

* * *

Lowest-energy products of mixtures of solids, 0 K

BeTe + Tl2Te: no products of lower energy found
2 P2Se5 + ThSe2 -> 5 Se + 4 PSe + ThSe3   -9 ± 15 kcal/mol
GaI3 + Tc: no products of lower energy found
TbF3 + CeF4: no products of lower energy found

* * *

BeTe + Gd2Te3: no products of lower energy found
2 SnS2 + Tc = 2 SnS + TcS2   -106 ± 20 kJ/mol
AcCl3 + AsCl5: no products of lower energy found
AuBr3 + MgBr2: no products of lower energy found
2 TlF + TiF4 = Tl2TiF6   -131 ± 6 kJ/mol
3 Hg2I2 + 2 Ho = 6 Hg + 2 HoI3   -817 ± 30 kJ/mol